## Crystal structures of Li3CrFe3O8 (computed, machine-learned potential, ±7 meV/atom)

1) P-1, 142.1 Å³ per formula unit, relative energy 10 meV/atom
   Li: 6 O at 2.04–2.28 Å
   Cr: 6 O at 1.89–1.99 Å
   Fe: 6 O at 1.97–2.13 Å
   O: 1 to 3 Fe at 1.97–2.13 Å, 2 to 3 Li at 2.04–2.28 Å, 0 to 2 Cr at 1.89–1.99 Å

2) Cc, 135.7 Å³ per formula unit, relative energy 11 meV/atom
   Li: 6 O at 1.94–2.26 Å
   Cr: 6 O at 1.87–2.00 Å
   Fe: 6 O at 1.97–2.07 Å
   O: 0 to 1 Cr at 1.87–2.00 Å, 2 to 3 Fe at 1.97–2.07 Å, 2 to 3 Li at 1.94–2.26 Å

3) R-3m, 141.9 Å³ per formula unit, relative energy 0 meV/atom
   Li: 6 O at 2.13 Å
   Cr: 6 O at 1.91 Å
   Fe: 6 O at 2.01–2.03 Å
   O: 2 to 3 Fe at 2.01–2.03 Å, 2 to 3 Li at 2.13 Å, 0 to 1 Cr at 1.91 Å